Relaxed crystal structures (calculated, ±3 kJ/mol per atom)

### CaPdP2O7
Space group Imma (No. 74), 44 atoms in the conventional cell
Cell: a = 5.832 Å, b = 12.877 Å, c = 7.230 Å
Ca ×4 at 0.0000 0.5000 0.0000
P ×8 at 0.0000 0.3603 0.5618
Pd ×4 at 0.7500 0.7500 0.7500
O ×8 at 0.0000 0.5565 0.2979
O ×4 at 0.0000 0.2500 0.6642
O ×16 at 0.2195 0.6381 0.5574
Volume 135.7 Å³ per formula unit, formation energy -2609 kJ/mol

### CaSn3P2S4O24
Space group P1 (No. 1), 102 atoms in the conventional cell
Cell: a = 8.451 Å, b = 8.459 Å, c = 22.619 Å, α = 89.77 °, β = 89.50 °, γ = 60.05 °
Ca: neighbours 6 O at 2.18–2.34 Å
Sn: neighbours 6 O at 1.94–2.11 Å
P: neighbours 4 O at 1.48–1.56 Å
S: neighbours 4 O at 1.43–1.52 Å
O: neighbours 0 to 1 S at 1.43–1.52 Å, 0 to 1 Ca at 2.18–2.34 Å, 0 to 1 Sn at 1.94–2.11 Å, 0 to 1 P at 1.48–1.56 Å
Volume 467.0 Å³ per formula unit, formation energy -6480 kJ/mol

### Ca2Ta4P6S3O36
Space group P3c1 (No. 158), 102 atoms in the conventional cell
Cell: a = 8.803 Å, c = 21.520 Å
Ca ×2 at 0.6667 0.3333 0.3791
Ca ×2 at 0.3333 0.6667 0.7020
Ta ×2 at 0.6667 0.3333 0.6349
Ta ×2 at 0.3333 0.6667 0.9730
Ta ×2 at 0.0000 0.0000 0.0268
Ta ×2 at 0.0000 0.0000 0.3062
P ×6 at 0.6221 0.6681 0.5839
P ×6 at 0.2597 0.9758 0.9178
S ×6 at 0.9175 0.2988 0.2505
O ×6 at 0.8056 0.2629 0.3029
O ×6 at 0.4609 0.2776 0.6916
O ×6 at 0.5607 0.7123 0.6408
O ×6 at 0.1420 0.6532 0.0260
O ×6 at 0.1280 0.9311 0.9704
O ×6 at 0.7999 0.9558 0.3560
O ×6 at 0.7348 0.1503 0.4254
O ×6 at 0.6158 0.4868 0.5884
O ×6 at 0.3922 0.4667 0.7516
O ×6 at 0.3040 0.8268 0.9183
O ×6 at 0.9807 0.8003 0.0725
O ×6 at 0.9646 0.1561 0.2465
Volume 722.0 Å³ per formula unit, formation energy -12552 kJ/mol

### CaTi3P2S4O24
Space group P1 (No. 1), 102 atoms in the conventional cell
Cell: a = 8.465 Å, b = 8.469 Å, c = 22.239 Å, α = 89.94 °, β = 89.97 °, γ = 60.09 °
Ca: neighbours 6 O at 2.20–2.32 Å
Ti: neighbours 6 O at 1.80–2.10 Å
P: neighbours 4 O at 1.46–1.57 Å
S: neighbours 4 O at 1.43–1.53 Å
O: neighbours 0 to 1 S at 1.43–1.53 Å, 0 to 1 Ca at 2.20–2.32 Å, 0 to 1 Ti at 1.80–2.10 Å, 0 to 1 P at 1.46–1.57 Å
Volume 460.7 Å³ per formula unit, formation energy -7642 kJ/mol